Crystal structure (computed, machine-learned potential, ±0.7 kcal/mol per atom)

MgF2
Space group Imma (No. 74), 12 atoms in the conventional cell
Cell: a = 3.842 Å, b = 6.318 Å, c = 8.798 Å
Mg ×4 at 0.0000 0.2500 0.1107; neighbours 5 F at 1.86–1.99 Å
F ×4 at 0.5000 0.7500 0.8375; neighbours 3 Mg at 1.97–1.99 Å
F ×4 at 0.0000 0.0000 0.0000; neighbours 2 Mg at 1.86 Å
Volume 53.4 Å³ per formula unit, formation energy -259 kcal/mol